Crystal structure (calculated, from a machine-learned potential, ±0.7 kcal/mol per atom)

KDy2Cl7
Space group P2_1/c (No. 14), 40 atoms in the conventional cell
Cell: a = 6.864 Å, b = 12.582 Å, c = 12.507 Å, β = 90.95 °
K ×4 at 0.2033 0.7868 0.4620
Dy ×4 at 0.2878 0.1596 0.2543
Dy ×4 at 0.2156 0.4617 0.2616
Cl ×4 at 0.2565 0.3135 0.1012
Cl ×4 at 0.0002 0.2912 0.3224
Cl ×4 at 0.4888 0.3259 0.3341
Cl ×4 at 0.0333 0.0709 0.1155
Cl ×4 at 0.5519 0.0902 0.1169
Cl ×4 at 0.0799 0.0198 0.3715
Cl ×4 at 0.5636 0.0643 0.3788
Volume 270.0 Å³ per formula unit, formation energy -597 kcal/mol